Crystal structures (computed, machine-learned potential, ±0.7 kcal/mol per atom)

K5Na3Ta3Nb5O20
Space group P1 (No. 1), 144 atoms in the conventional cell
Cell: a = 11.225 Å, b = 11.338 Å, c = 17.449 Å, α = 108.76 °, β = 108.34 °, γ = 90.18 °
K: neighbours 9 to 10 O at 2.48–3.26 Å
Na: neighbours 7 to 9 O at 2.25–3.05 Å
Ta: neighbours 6 O at 1.87–2.29 Å
Nb: neighbours 4 to 6 O at 1.82–2.21 Å, 0 to 1 Nb at 2.66–2.89 Å
O: neighbours 0 to 3 Nb at 1.82–2.21 Å, 0 to 4 Na at 2.25–3.05 Å, 0 to 4 K at 2.48–3.26 Å, 0 to 2 Ta at 1.87–2.29 Å
Volume 495.6 Å³ per formula unit, formation energy -2038 kcal/mol

K5Na3Nb7WO24
Space group Cm (No. 8), 80 atoms in the conventional cell
Cell: a = 11.160 Å, b = 11.151 Å, c = 8.050 Å, β = 90.16 °
K ×2; neighbours 12 O at 2.73–2.90 Å
K ×4; neighbours 12 O at 2.72–2.91 Å
K ×2; neighbours 12 O at 2.74–2.93 Å
K ×2; neighbours 12 O at 2.72–2.91 Å
Na ×2; neighbours 10 O at 2.58–3.01 Å
Na ×4; neighbours 11 O at 2.54–3.04 Å
Nb ×2; neighbours 6 O at 1.85–2.30 Å
Nb ×4; neighbours 6 O at 1.86–2.14 Å
Nb ×4; neighbours 6 O at 1.85–2.21 Å
Nb ×2; neighbours 6 O at 1.86–2.16 Å
Nb ×2; neighbours 6 O at 1.84–2.19 Å
W ×2; neighbours 6 O at 1.81–2.10 Å
O ×4; neighbours 1 W at 1.94 Å, 1 Nb at 2.01 Å, 2 Na at 2.59–2.69 Å, 2 K at 2.88–2.90 Å
O ×4; neighbours 2 Nb at 1.90–2.04 Å, 2 K at 2.73–2.79 Å, 1 Na at 3.01 Å
O ×4; neighbours 2 Nb at 1.98 Å, 2 Na at 2.54–2.58 Å, 2 K at 2.90 Å
O ×4; neighbours 2 Nb at 1.90–2.05 Å, 2 K at 2.72–2.78 Å, 1 Na at 2.95 Å
O ×4; neighbours 1 W at 1.94 Å, 1 Nb at 2.02 Å, 1 Na at 2.60 Å, 3 K at 2.76–2.92 Å
O ×4; neighbours 2 Nb at 1.90–2.09 Å, 3 K at 2.75–2.91 Å, 1 Na at 2.96 Å
O ×4; neighbours 2 Nb at 1.97–1.99 Å, 1 Na at 2.58 Å, 3 K at 2.72–2.93 Å
O ×4; neighbours 2 Nb at 1.90–2.08 Å, 3 K at 2.74–2.83 Å, 1 Na at 3.04 Å
O ×2; neighbours 1 W at 1.81 Å, 1 Nb at 2.30 Å, 4 K at 2.80 Å
O ×2; neighbours 1 Nb at 1.85 Å, 1 W at 2.10 Å, 3 Na at 2.75–2.85 Å, 1 K at 2.87 Å
O ×4; neighbours 2 Nb at 1.86–2.21 Å, 4 K at 2.77–2.81 Å
O ×4; neighbours 2 Nb at 1.85–2.14 Å, 3 Na at 2.70–2.90 Å, 1 K at 2.83 Å
O ×2; neighbours 2 Nb at 1.86–2.19 Å, 4 K at 2.75–2.82 Å
O ×2; neighbours 2 Nb at 1.84–2.16 Å, 3 Na at 2.75–2.79 Å, 1 K at 2.79 Å
Volume 500.9 Å³ per formula unit, formation energy -2462 kcal/mol

K2Na2NbW3O12
Space group Pmm2 (No. 25), 20 atoms in the conventional cell
Cell: a = 3.904 Å, b = 7.813 Å, c = 7.809 Å
K ×2; neighbours 12 O at 2.76–2.79 Å
Na ×2; neighbours 12 O at 2.71–2.77 Å
Nb ×1; neighbours 6 O at 1.95–2.00 Å
W ×1; neighbours 6 O at 1.93–1.97 Å
W ×1; neighbours 6 O at 1.92–1.97 Å
W ×1; neighbours 6 O at 1.90–1.96 Å
O ×1; neighbours 2 W at 1.95 Å, 2 Na at 2.76 Å, 2 K at 2.78 Å
O ×1; neighbours 2 W at 1.95 Å, 2 Na at 2.74 Å, 2 K at 2.79 Å
O ×1; neighbours 2 W at 1.95 Å, 2 Na at 2.74 Å, 2 K at 2.79 Å
O ×1; neighbours 2 Nb at 1.95 Å, 2 Na at 2.71 Å, 2 K at 2.79 Å
O ×2; neighbours 2 W at 1.95 Å, 2 Na at 2.75 Å, 2 K at 2.78 Å
O ×2; neighbours 1 W at 1.92 Å, 1 Nb at 1.99 Å, 2 Na at 2.72 Å, 2 K at 2.79 Å
O ×1; neighbours 2 W at 1.97 Å, 4 K at 2.76 Å
O ×1; neighbours 2 W at 1.93 Å, 4 Na at 2.77 Å
O ×1; neighbours 1 W at 1.93 Å, 1 Nb at 2.00 Å, 4 K at 2.76 Å
O ×1; neighbours 1 W at 1.90 Å, 1 Nb at 1.97 Å, 4 Na at 2.75 Å
Volume 238.2 Å³ per formula unit, formation energy -1095 kcal/mol